# Relaxed crystal structures (computed, machine-learned potential, ±0.05 eV/atom)

Nd6Fe13Sn
Space group I4/mcm (No. 140), 80 atoms in the conventional cell
Cell: a = 8.038 Å, c = 23.147 Å
Nd ×16; neighbours 4 Fe at 2.96–3.31 Å, 2 Sn at 3.34 Å, 10 Nd at 3.51–4.26 Å
Nd ×8; neighbours 12 Fe at 3.04–3.24 Å, 1 Sn at 3.31 Å, 5 Nd at 3.54–4.95 Å
Fe ×16; neighbours 7 Fe at 2.50–2.65 Å, 5 Nd at 3.11–3.31 Å
Fe ×4; neighbours 12 Fe at 2.40–2.55 Å
Fe ×16; neighbours 11 Fe at 2.40–3.52 Å, 2 Nd at 3.04 Å
Fe ×16; neighbours 9 Fe at 2.45–2.76 Å, 3 Nd at 2.96–3.15 Å
Sn ×4; neighbours 10 Nd at 3.31–3.34 Å
Volume 373.9 Å³ per formula unit, formation energy -0.107 eV/atom
Same arrangement of atoms: Nd6Fe13Hg, Nd6Fe13As, Nd6Fe13Si, Pr6Fe13As

---

TbNdFe17
Space group R3m (No. 160), 57 atoms in the conventional cell
Cell: a = 8.523 Å, c = 12.445 Å
Tb ×3; neighbours 19 Fe at 3.03–3.26 Å, 4 Nd at 3.97–4.92 Å
Nd ×3; neighbours 19 Fe at 3.04–3.29 Å, 4 Tb at 3.97–4.92 Å
Fe ×9; neighbours 9 Fe at 2.45–2.64 Å, 1 Nd at 3.09 Å, 2 Tb at 3.18–3.26 Å
Fe ×9; neighbours 9 Fe at 2.46–2.66 Å, 1 Tb at 3.09 Å, 2 Nd at 3.19–3.25 Å
Fe ×18; neighbours 11 Fe at 2.43–3.55 Å, 1 Tb at 3.03 Å, 1 Nd at 3.04 Å
Fe ×9; neighbours 10 Fe at 2.43–2.62 Å, 1 Tb at 3.26 Å, 1 Nd at 3.29 Å
Fe ×3; neighbours 13 Fe at 2.39–2.76 Å, 1 Nd at 3.05 Å
Fe ×3; neighbours 13 Fe at 2.39–2.76 Å, 1 Tb at 3.03 Å
Volume 260.9 Å³ per formula unit, formation energy 0.025 eV/atom
Same arrangement of atoms: CeYFe17

---

Nd2TiFe16
Space group R3m (No. 160), 57 atoms in the conventional cell
Cell: a = 8.578 Å, c = 12.527 Å
Nd ×3; neighbours 19 Fe at 3.03–3.29 Å, 4 Nd at 3.92–4.96 Å
Nd ×3; neighbours 18 Fe at 3.04–3.36 Å, 1 Ti at 3.18 Å, 4 Nd at 3.92–4.96 Å
Ti ×3; neighbours 13 Fe at 2.39–2.79 Å, 1 Nd at 3.18 Å
Fe ×9; neighbours 8 Fe at 2.49–2.63 Å, 1 Ti at 2.69 Å, 3 Nd at 3.11–3.27 Å
Fe ×9; neighbours 9 Fe at 2.46–2.64 Å, 3 Nd at 3.09–3.26 Å
Fe ×18; neighbours 10 Fe at 2.45–3.50 Å, 1 Ti at 2.79 Å, 2 Nd at 3.03 Å
Fe ×9; neighbours 9 Fe at 2.45–2.60 Å, 1 Ti at 2.67 Å, 2 Nd at 3.29–3.36 Å
Fe ×3; neighbours 1 Ti at 2.39 Å, 12 Fe at 2.60–2.82 Å, 1 Nd at 3.04 Å
Volume 266.1 Å³ per formula unit, formation energy -0.003 eV/atom
Same arrangement of atoms: Sm2VFe16, Sm2CrFe16

---

Nd6Fe13Tl
Space group I4/mcm (No. 140), 80 atoms in the conventional cell
Cell: a = 8.039 Å, c = 23.182 Å
Nd ×8; neighbours 12 Fe at 3.04–3.24 Å, 1 Tl at 3.32 Å, 5 Nd at 3.53–4.95 Å
Nd ×16; neighbours 4 Fe at 2.95–3.31 Å, 2 Tl at 3.35 Å, 10 Nd at 3.53–4.26 Å
Tl ×4; neighbours 10 Nd at 3.32–3.35 Å
Fe ×4; neighbours 12 Fe at 2.40–2.56 Å
Fe ×16; neighbours 11 Fe at 2.40–3.52 Å, 2 Nd at 3.04 Å
Fe ×16; neighbours 9 Fe at 2.45–2.76 Å, 3 Nd at 2.95–3.15 Å
Fe ×16; neighbours 7 Fe at 2.50–2.65 Å, 5 Nd at 3.11–3.31 Å
Volume 374.5 Å³ per formula unit, formation energy -0.061 eV/atom
Same arrangement of atoms: Nd6Fe13Sn, Nd6Fe13Ge, Nd6Fe13Pb, Pr6Fe13Cd

* * *

# Relaxed crystal structures (±1.2 kcal/mol per atom)

NdV2Fe10
Space group Immm (No. 71), 26 atoms in the conventional cell
Cell: a = 4.726 Å, b = 8.531 Å, c = 8.569 Å
Nd ×2; neighbours 18 Fe at 3.05–3.25 Å, 2 V at 3.08 Å, 2 Nd at 4.73 Å
V ×4; neighbours 1 V at 2.41 Å, 12 Fe at 2.61–2.91 Å, 1 Nd at 3.08 Å
Fe ×4; neighbours 8 Fe at 2.46–2.76 Å, 2 V at 2.63 Å, 2 Nd at 3.05 Å
Fe ×4; neighbours 8 Fe at 2.44–2.76 Å, 2 V at 2.61 Å, 2 Nd at 3.08 Å
Fe ×8; neighbours 8 Fe at 2.36–2.62 Å, 2 V at 2.61 Å, 2 Nd at 3.25 Å
Fe ×4; neighbours 9 Fe at 2.41–2.62 Å, 4 V at 2.91 Å, 1 Nd at 3.06 Å
Volume 172.7 Å³ per formula unit, formation energy 5 kcal/mol

Fe3Ni
Space group I4/mmm (No. 139), 8 atoms in the conventional cell
Cell: a = 3.509 Å, c = 7.521 Å
Fe ×2; neighbours 4 Ni at 2.48 Å, 12 Fe at 2.57–3.51 Å
Fe ×4; neighbours 12 Fe at 2.48–3.51 Å, 4 Ni at 2.57 Å
Ni ×2; neighbours 12 Fe at 2.48–2.57 Å
Volume 46.3 Å³ per formula unit, formation energy 3 kcal/mol

FeNi3
Space group R-3m (No. 166), 12 atoms in the conventional cell
Cell: a = 2.492 Å, c = 24.443 Å
Fe ×3; neighbours 6 Fe at 2.49 Å, 6 Ni at 2.50 Å
Ni ×6; neighbours 9 Ni at 2.49 Å, 3 Fe at 2.50 Å
Ni ×3; neighbours 12 Ni at 2.49 Å
Volume 43.8 Å³ per formula unit, formation energy −2 kcal/mol

Fe3Ni
Space group Pm-3m (No. 221), 4 atoms in the conventional cell
Cell: a = 3.587 Å
Fe ×3; neighbours 4 Ni at 2.54 Å, 8 Fe at 2.54 Å
Ni ×1; neighbours 12 Fe at 2.54 Å
Volume 46.2 Å³ per formula unit, formation energy 3 kcal/mol

FeNi
Space group P4/mmm (No. 123), 2 atoms in the conventional cell
Cell: a = 2.507 Å, c = 3.569 Å
Fe ×1; neighbours 8 Fe at 2.51–3.55 Å, 8 Ni at 2.52 Å
Ni ×1; neighbours 4 Ni at 2.51 Å, 8 Fe at 2.52 Å
Volume 22.4 Å³ per formula unit, formation energy −3 kcal/mol

Fe3Ni
Space group Fm-3m (No. 225), 16 atoms in the conventional cell
Cell: a = 5.698 Å
Fe ×8; neighbours 10 Fe at 2.47–2.85 Å, 4 Ni at 2.47 Å
Fe ×4; neighbours 8 Fe at 2.47 Å, 6 Ni at 2.85 Å
Ni ×4; neighbours 14 Fe at 2.47–2.85 Å
Volume 46.2 Å³ per formula unit, formation energy 1 kcal/mol